Relaxed crystal structures (computed, machine-learned potential, ±1.2 kcal/mol per atom)

RhSi3P3
Space group P1 (No. 1), 7 atoms in the conventional cell
Cell: a = 4.868 Å, b = 4.889 Å, c = 5.486 Å, α = 108.89 °, β = 108.28 °, γ = 94.91 °
Si ×1 at 0.5862 0.6026 0.3640
Si ×1 at 0.4033 0.4091 0.6331
Si ×1 at 0.7131 0.1591 0.1597
P ×1 at 0.8401 0.2915 0.8444
P ×1 at 0.1499 0.7094 0.1477
P ×1 at 0.2917 0.8403 0.8514
Rh ×1 at 0.0013 0.0024 0.4997
Volume 114.7 Å³ per formula unit, formation energy -59 kcal/mol

Sr2Rh7P6
Space group P-42_1m (No. 113), 30 atoms in the conventional cell
Cell: a = 11.072 Å, c = 4.070 Å
Sr ×4 at 0.6616 0.1616 0.2513
P ×8 at 0.3584 0.6118 0.7788
P ×4 at 0.0716 0.5716 0.2671
Rh ×8 at 0.0374 0.7765 0.2601
Rh ×4 at 0.8481 0.3481 0.7662
Rh ×2 at 0.5000 0.5000 0.5000
Volume 249.5 Å³ per formula unit, formation energy -308 kcal/mol

Y2Rh12P7
Space group P-3 (No. 147), 21 atoms in the conventional cell
Cell: a = 9.491 Å, c = 3.812 Å
Y ×2 at 0.3333 0.6667 0.7491
P ×1 at 0.0000 0.0000 0.5000
P ×6 at 0.4060 0.2865 0.7533
Rh ×6 at 0.4487 0.0668 0.7505
Rh ×6 at 0.1504 0.2609 0.7512
Volume 297.4 Å³ per formula unit, formation energy -470 kcal/mol
Same arrangement of atoms: Y2Rh12As7, Er2Rh12As7, Ho2Rh12As7, Nd2Rh12P7

Zr2Rh12P7
Space group P-3 (No. 147), 21 atoms in the conventional cell
Cell: a = 9.476 Å, c = 3.744 Å
Zr ×2 at 0.3333 0.6667 0.7524
P ×1 at 0.0000 0.0000 0.5000
P ×6 at 0.4073 0.2856 0.7524
Rh ×6 at 0.4560 0.0741 0.7506
Rh ×6 at 0.1512 0.2624 0.7518
Volume 291.2 Å³ per formula unit, formation energy -428 kcal/mol
Same arrangement of atoms: Dy2Rh12As7, Y2Rh12P7, Eu2Pd12As7, Dy2Rh12P7

RuP4
Space group P-1 (No. 2), 15 atoms in the conventional cell
Cell: a = 4.704 Å, b = 7.128 Å, c = 7.503 Å, α = 111.11 °, β = 90.37 °, γ = 100.44 °
P ×2 at 0.5983 0.3685 0.9008
P ×2 at 0.1774 0.1621 0.7854
P ×2 at 0.2728 0.4270 0.4513
P ×2 at 0.6597 0.0858 0.4375
P ×2 at 0.2048 0.7037 0.8748
P ×2 at 0.3922 0.1680 0.2315
Ru ×1 at 0.0000 0.0000 0.0000
Ru ×2 at 0.9415 0.3732 0.6715
Volume 76.7 Å³ per formula unit, formation energy -58 kcal/mol

RuP3
Space group P-1 (No. 2), 16 atoms in the conventional cell
Cell: a = 5.860 Å, b = 5.923 Å, c = 8.074 Å, α = 68.67 °, β = 70.23 °, γ = 72.69 °
P ×2 at 0.8289 0.0834 0.3184
P ×2 at 0.1932 0.5285 0.4477
P ×2 at 0.3406 0.2175 0.6572
P ×2 at 0.6788 0.6636 0.7652
P ×2 at 0.6826 0.0534 0.9405
P ×2 at 0.1524 0.3170 0.9139
Ru ×2 at 0.2774 0.6333 0.9561
Ru ×2 at 0.2272 0.9305 0.3726
Volume 60.2 Å³ per formula unit, formation energy -53 kcal/mol

Ru2P
Space group Pnma (No. 62), 12 atoms in the conventional cell
Cell: a = 5.923 Å, b = 3.845 Å, c = 6.840 Å
P ×4 at 0.2436 0.2500 0.1134
Ru ×4 at 0.5230 0.7500 0.1556
Ru ×4 at 0.8582 0.2500 0.0733
Volume 38.9 Å³ per formula unit, formation energy -28 kcal/mol

SmRu2P2
Space group I4/mmm (No. 139), 10 atoms in the conventional cell
Cell: a = 4.033 Å, c = 9.644 Å
Sm ×2 at 0.5000 0.5000 0.5000
P ×4 at 0.0000 0.0000 0.6266
Ru ×4 at 0.0000 0.5000 0.7500
Volume 78.4 Å³ per formula unit, formation energy -124 kcal/mol
Same arrangement of atoms: LaRh2Ge2, YbRu2P2, ThNi2Ge2, CePd2As2